## Crystal structures (calculated, ±1.2 kcal/mol per atom)

MgFe8O8F8
Space group Pm (No. 6), 25 atoms in the conventional cell
Cell: a = 9.787 Å, b = 2.994 Å, c = 9.814 Å, β = 96.72 °
Mg ×1 at 0.1015 0.0000 0.3974; neighbours 4 O at 1.89–2.04 Å
Fe ×1 at 0.9840 0.5000 0.0079; neighbours 3 O at 1.89–1.91 Å, 3 F at 2.07–2.45 Å
Fe ×1 at 0.9360 0.5000 0.5475; neighbours 5 O at 1.81–2.03 Å
Fe ×1 at 0.7839 0.0000 0.2358; neighbours 3 O at 1.94–1.96 Å, 3 F at 2.00–2.03 Å
Fe ×1 at 0.7529 0.0000 0.7682; neighbours 3 O at 1.88–1.91 Å, 3 F at 2.07 Å
Fe ×1 at 0.4538 0.5000 0.5262; neighbours 3 O at 1.88 Å, 2 F at 2.11 Å
Fe ×1 at 0.5054 0.5000 0.9907; neighbours 6 F at 1.99–2.05 Å
Fe ×1 at 0.2939 0.0000 0.2420; neighbours 3 O at 1.96–2.05 Å, 3 F at 2.06–2.19 Å
Fe ×1 at 0.2342 0.0000 0.7327; neighbours 3 O at 1.93 Å, 3 F at 2.05 Å
O ×1 at 0.8994 0.0000 0.4110; neighbours 3 Fe at 1.94–2.01 Å, 1 Mg at 2.00 Å
O ×1 at 0.9005 0.0000 0.9090; neighbours 3 Fe at 1.88–1.91 Å
O ×1 at 0.8773 0.5000 0.1565; neighbours 3 Fe at 1.89–1.96 Å
O ×1 at 0.8092 0.5000 0.6681; neighbours 3 Fe at 1.81–1.91 Å
O ×1 at 0.4209 0.0000 0.4115; neighbours 3 Fe at 1.88–1.96 Å
O ×1 at 0.3195 0.5000 0.6497; neighbours 3 Fe at 1.89–1.94 Å
O ×1 at 0.1830 0.5000 0.3208; neighbours 2 Mg at 1.89 Å, 2 Fe at 2.05 Å
O ×1 at 0.0721 0.0000 0.6002; neighbours 3 Fe at 1.93–2.03 Å, 1 Mg at 2.04 Å
F ×1 at 0.6776 0.5000 0.3085; neighbours 2 Fe at 2.00 Å
F ×1 at 0.6472 0.5000 0.8565; neighbours 3 Fe at 2.02–2.07 Å
F ×1 at 0.6235 0.0000 0.0841; neighbours 3 Fe at 2.03 Å
F ×1 at 0.5733 0.0000 0.6340; neighbours 3 Fe at 2.07–2.11 Å
F ×1 at 0.3917 0.0000 0.8894; neighbours 3 Fe at 2.05 Å
F ×1 at 0.3784 0.5000 0.1344; neighbours 3 Fe at 1.99–2.06 Å
F ×1 at 0.1513 0.5000 0.8411; neighbours 3 Fe at 2.06–2.45 Å
F ×1 at 0.1195 0.0000 0.0797; neighbours 3 Fe at 2.07–2.19 Å
Volume 285.6 Å³ per formula unit, formation energy −1206 kcal/mol

Na2Y2B2O7
Space group P2_1/c (No. 14), 52 atoms in the conventional cell
Cell: a = 10.531 Å, b = 6.202 Å, c = 10.175 Å, β = 117.73 °
Na ×4 at 0.3897 0.2312 0.4514; neighbours 7 O at 2.31–2.96 Å
Na ×4 at 0.4762 0.5584 0.2393; neighbours 6 O at 2.29–2.57 Å
Y ×4 at 0.0156 0.0392 0.3174; neighbours 8 O at 2.24–2.47 Å
Y ×4 at 0.8162 0.4185 0.4125; neighbours 9 O at 2.24–3.13 Å
B ×4 at 0.7917 0.8469 0.3520; neighbours 3 O at 1.35–1.39 Å
B ×4 at 0.6843 0.2476 0.5809; neighbours 3 O at 1.37–1.41 Å
O ×4 at 0.6308 0.3530 0.1639; neighbours 1 B at 1.37 Å, 1 Y at 2.40 Å, 4 Na at 2.45–2.59 Å
O ×4 at 0.1500 0.2408 0.2282; neighbours 1 B at 1.39 Å, 3 Y at 2.36–2.58 Å, 1 Na at 2.49 Å
O ×4 at 0.0267 0.1254 0.9034; neighbours 4 Y at 2.24–2.31 Å
O ×4 at 0.6830 0.7460 0.8664; neighbours 1 B at 1.35 Å, 4 Na at 2.29–2.96 Å, 1 Y at 2.43 Å
O ×4 at 0.8333 0.2627 0.6341; neighbours 1 B at 1.41 Å, 4 Y at 2.31–3.13 Å
O ×4 at 0.8511 0.4572 0.9142; neighbours 1 B at 1.38 Å, 3 Y at 2.36–2.47 Å
O ×4 at 0.6024 0.1652 0.9438; neighbours 1 B at 1.37 Å, 4 Na at 2.33–2.88 Å, 1 Y at 2.47 Å
Volume 147.1 Å³ per formula unit, formation energy −942 kcal/mol

Li5Cu2Fe3O10
Space group P1 (No. 1), 20 atoms in the conventional cell
Cell: a = 4.956 Å, b = 5.811 Å, c = 6.522 Å, α = 102.30 °, β = 98.20 °, γ = 105.36 °
Li ×1 at 0.7067 0.4065 0.9062; neighbours 6 O at 2.02–2.21 Å
Li ×1 at 0.8862 0.7839 0.2994; neighbours 6 O at 2.00–2.22 Å
Li ×1 at 0.5039 0.5029 0.4978; neighbours 6 O at 2.06–2.13 Å
Li ×1 at 0.0949 0.1960 0.6900; neighbours 6 O at 1.96–2.32 Å
Li ×1 at 0.3085 0.5980 0.1038; neighbours 6 O at 1.94–2.26 Å
Fe ×1 at 0.5020 0.9999 0.4973; neighbours 6 O at 1.88–2.10 Å
Fe ×1 at 0.6927 0.8898 0.8996; neighbours 6 O at 1.82–2.09 Å
Fe ×1 at 0.3175 0.1213 0.1077; neighbours 6 O at 1.89–2.21 Å
Cu ×1 at 0.0854 0.6947 0.6908; neighbours 6 O at 1.95–2.25 Å
Cu ×1 at 0.9095 0.3052 0.3052; neighbours 6 O at 1.97–2.26 Å
O ×1 at 0.7902 0.8578 0.6038; neighbours 2 Fe at 1.95–2.04 Å, 1 Cu at 2.02 Å, 3 Li at 2.04–2.09 Å
O ×1 at 0.5719 0.9318 0.1960; neighbours 2 Li at 1.94–2.07 Å, 3 Fe at 1.98–2.09 Å, 1 Cu at 2.26 Å
O ×1 at 0.4165 0.5917 0.8100; neighbours 1 Fe at 1.82 Å, 1 Cu at 2.00 Å, 4 Li at 2.06–2.32 Å
O ×1 at 0.9829 0.2183 0.0086; neighbours 2 Fe at 1.96–1.97 Å, 1 Cu at 2.00 Å, 3 Li at 2.09–2.26 Å
O ×1 at 0.2202 0.6897 0.4242; neighbours 1 Fe at 1.88 Å, 2 Cu at 1.95–2.25 Å, 3 Li at 2.00–2.18 Å
O ×1 at 0.7814 0.3127 0.5776; neighbours 1 Fe at 1.88 Å, 3 Li at 1.96–2.21 Å, 2 Cu at 1.97–2.23 Å
O ×1 at 0.9822 0.7594 0.9748; neighbours 2 Fe at 1.85–2.21 Å, 1 Cu at 1.98 Å, 3 Li at 2.05–2.23 Å
O ×1 at 0.6026 0.4338 0.1986; neighbours 1 Fe at 1.89 Å, 1 Cu at 1.97 Å, 4 Li at 2.03–2.06 Å
O ×1 at 0.4336 0.0593 0.8123; neighbours 3 Fe at 1.91–2.10 Å, 2 Li at 2.02–2.16 Å, 1 Cu at 2.25 Å
O ×1 at 0.2112 0.1473 0.3963; neighbours 2 Fe at 1.97–2.01 Å, 1 Cu at 2.03 Å, 3 Li at 2.06–2.19 Å
Volume 173.0 Å³ per formula unit, formation energy −751 kcal/mol

Hf2MoPd
Space group Fm-3m (No. 225), 16 atoms in the conventional cell
Cell: a = 6.558 Å
Hf ×8 at 0.7500 0.2500 0.7500; neighbours 4 Pd at 2.84 Å, 4 Mo at 2.84 Å, 6 Hf at 3.28 Å
Mo ×4 at 0.0000 0.5000 0.0000; neighbours 8 Hf at 2.84 Å, 6 Pd at 3.28 Å
Pd ×4 at 0.0000 0.0000 0.0000; neighbours 8 Hf at 2.84 Å, 6 Mo at 3.28 Å
Volume 70.5 Å³ per formula unit, formation energy −37 kcal/mol

SiO2
Space group P6_3/m (No. 176), 102 atoms in the conventional cell
Cell: a = 13.085 Å, c = 15.585 Å
Si ×12 at 0.6723 0.1490 0.9706; neighbours 4 O at 1.60–1.62 Å
Si ×12 at 0.4509 0.1173 0.0680; neighbours 4 O at 1.60–1.62 Å
Si ×6 at 0.5266 0.2146 0.2500; neighbours 4 O at 1.60–1.62 Å
Si ×4 at 0.6667 0.3333 0.8522; neighbours 4 O at 1.59–1.61 Å
O ×12 at 0.8041 0.2211 0.0081; neighbours 2 Si at 1.61 Å
O ×12 at 0.6598 0.2138 0.8865; neighbours 2 Si at 1.61 Å
O ×12 at 0.6445 0.0190 0.9461; neighbours 2 Si at 1.60 Å
O ×12 at 0.5818 0.1435 0.0435; neighbours 2 Si at 1.62 Å
O ×12 at 0.4495 0.1496 0.1670; neighbours 2 Si at 1.60 Å
O ×6 at 0.5619 0.3521 0.2500; neighbours 2 Si at 1.62 Å
O ×2 at 0.6667 0.3333 0.7500; neighbours 2 Si at 1.59 Å
Volume 68.0 Å³ per formula unit, formation energy −218 kcal/mol

V2Cr2Fe
Space group Fmm2 (No. 42), 20 atoms in the conventional cell
Cell: a = 2.926 Å, b = 4.099 Å, c = 20.633 Å
V ×4 at 0.0000 0.0000 0.7981; neighbours 10 V at 2.52–2.99 Å, 4 Cr at 2.56–2.93 Å
V ×4 at 0.5000 0.0000 0.9036; neighbours 4 Fe at 2.52–2.90 Å, 10 V at 2.52–2.99 Å
Cr ×4 at 0.0000 0.0000 0.5993; neighbours 4 Fe at 2.47–2.86 Å, 10 Cr at 2.48–2.93 Å
Cr ×4 at 0.5000 0.0000 0.6964; neighbours 10 Cr at 2.48–2.93 Å, 4 V at 2.56–2.93 Å
Fe ×4 at 0.5000 0.0000 0.5028; neighbours 4 Cr at 2.47–2.86 Å, 4 V at 2.52–2.90 Å, 6 Fe at 2.52–2.93 Å
Volume 61.9 Å³ per formula unit, formation energy 1 kcal/mol

Sr3N2
Space group Ia-3 (No. 206), 80 atoms in the conventional cell
Cell: a = 12.228 Å
Sr ×48 at 0.1549 0.6172 0.1099; neighbours 4 N at 2.63 Å
N ×24 at 0.0000 0.2500 0.9580; neighbours 6 Sr at 2.63 Å
N ×8 at 0.7500 0.2500 0.7500; neighbours 6 Sr at 2.63 Å
Volume 114.3 Å³ per formula unit, formation energy −68 kcal/mol

Na3HoTi2Nb2O12
Space group P1 (No. 1), 20 atoms in the conventional cell
Cell: a = 5.366 Å, b = 5.492 Å, c = 7.655 Å, α = 90.03 °, β = 90.06 °, γ = 90.22 °
Na ×1 at 0.5020 0.4761 0.2513; neighbours 9 O at 2.27–3.00 Å
Na ×1 at 0.9955 0.9968 0.2482; neighbours 10 O at 2.32–3.04 Å
Na ×1 at 0.5114 0.5406 0.7491; neighbours 9 O at 2.38–3.04 Å
Ho ×1 at 0.9918 0.0614 0.7496; neighbours 9 O at 2.28–3.19 Å
Ti ×1 at 0.4930 0.0182 0.9916; neighbours 6 O at 1.84–2.09 Å
Ti ×1 at 0.0121 0.5225 0.5032; neighbours 6 O at 1.81–2.14 Å
Nb ×1 at 0.4970 0.0099 0.4900; neighbours 6 O at 1.88–2.09 Å
Nb ×1 at 0.0094 0.5221 0.0107; neighbours 6 O at 1.84–2.16 Å
O ×1 at 0.5614 0.0187 0.2483; neighbours 1 Nb at 1.88 Å, 1 Ti at 2.00 Å, 4 Na at 2.33–3.04 Å
O ×1 at 0.9253 0.5005 0.2523; neighbours 1 Nb at 1.91 Å, 1 Ti at 1.98 Å, 3 Na at 2.27–2.79 Å
O ×1 at 0.4050 0.9645 0.7523; neighbours 1 Ti at 1.91 Å, 1 Nb at 2.08 Å, 2 Ho at 2.28–3.19 Å, 1 Na at 2.40 Å
O ×1 at 0.0740 0.4711 0.7490; neighbours 1 Ti at 1.93 Å, 1 Nb at 2.05 Å, 1 Ho at 2.29 Å, 2 Na at 2.38–3.04 Å
O ×1 at 0.1975 0.1916 0.0194; neighbours 1 Ti at 1.87 Å, 1 Nb at 2.08 Å, 2 Na at 2.32–2.87 Å, 1 Ho at 2.45 Å
O ×1 at 0.2960 0.6927 0.4636; neighbours 1 Ti at 1.81 Å, 1 Nb at 2.06 Å, 3 Na at 2.30–2.85 Å
O ×1 at 0.8036 0.7909 0.5489; neighbours 1 Ti at 1.89 Å, 1 Nb at 2.09 Å, 1 Ho at 2.36 Å, 2 Na at 2.59–2.76 Å
O ×1 at 0.7129 0.2695 0.9482; neighbours 1 Ti at 1.84 Å, 1 Nb at 2.16 Å, 2 Na at 2.39–2.82 Å, 1 Ho at 2.42 Å
O ×1 at 0.8024 0.7938 0.9513; neighbours 1 Nb at 1.92 Å, 1 Ti at 2.09 Å, 1 Ho at 2.36 Å, 2 Na at 2.60–2.73 Å
O ×1 at 0.7151 0.2700 0.5527; neighbours 1 Nb at 1.90 Å, 1 Ti at 2.14 Å, 2 Na at 2.38–2.81 Å, 1 Ho at 2.41 Å
O ×1 at 0.1950 0.1914 0.4801; neighbours 1 Nb at 1.91 Å, 1 Ti at 2.08 Å, 2 Na at 2.33–2.87 Å, 1 Ho at 2.44 Å
O ×1 at 0.2997 0.6980 0.0402; neighbours 1 Nb at 1.84 Å, 1 Ti at 2.07 Å, 3 Na at 2.30–2.81 Å
Volume 225.6 Å³ per formula unit, formation energy −1395 kcal/mol

## Crystal structure (±0.05 eV/atom)

MgGe
Space group C2/m (No. 12), 8 atoms in the conventional cell
Cell: a = 11.426 Å, b = 3.181 Å, c = 4.516 Å, β = 108.28 °
Mg ×4 at 0.3569 0.5000 0.2571
Ge ×4 at 0.1034 0.5000 0.2153
Volume 39.0 Å³ per formula unit, formation energy -0.095 eV/atom